Crystal structures of Zn3Se (calculated, machine-learned potential, ±3 kJ/mol)

1) Cc, 73.1 Å³ per formula unit, relative energy 0.0 kJ/mol; a = 4.310 Å, b = 11.900 Å, c = 5.704 Å, β = 90.6 °
   Zn (0.828, 0.965, 0.605): 1 Se at 2.53 Å, 5 Zn at 2.58–2.68 Å
   Zn (0.415, 0.677, 0.736): 3 Se at 2.45–2.54 Å, 2 Zn at 2.66–2.69 Å
   Zn (0.839, 0.519, 0.842): 7 Zn at 2.58–2.89 Å
   Se (0.419, 0.720, 0.316): 4 Zn at 2.45–2.54 Å
2) I4mm, 88.4 Å³ per formula unit, relative energy 48.6 kJ/mol; a = 3.959 Å, c = 11.285 Å
   Zn (0.500, 0.500, 0.143): 1 Se at 2.39 Å
   Zn (0.000, 0.500, 0.002): 2 Se at 2.58 Å
   Se (0.000, 0.000, 0.855): 5 Zn at 2.39–2.58 Å